Crystal structures (calculated, ±0.07 eV per atom)

Li2FeVH2P2O10
Space group P1 (No. 1), 36 atoms in the conventional cell
Cell: a = 6.857 Å, b = 7.365 Å, c = 7.699 Å, α = 117.34 °, β = 91.65 °, γ = 90.88 °
Li ×1 at 0.1592 0.5880 0.7669; neighbours 5 O at 1.97–2.13 Å
Li ×1 at 0.3438 0.9105 0.7376; neighbours 5 O at 1.96–2.11 Å
Li ×1 at 0.6552 0.0889 0.2611; neighbours 5 O at 1.96–2.12 Å
Li ×1 at 0.8417 0.4124 0.2343; neighbours 5 O at 1.97–2.13 Å
V ×1 at 0.0007 0.0004 0.0003; neighbours 6 O at 1.98–2.01 Å
V ×1 at 0.7503 0.2504 0.7494; neighbours 6 O at 1.97–2.04 Å
Fe ×1 at 0.2498 0.7495 0.2508; neighbours 6 O at 1.99–2.03 Å
Fe ×1 at 0.4995 0.4995 0.5000; neighbours 6 O at 1.96–2.04 Å
P ×1 at 0.5940 0.7284 0.9591; neighbours 4 O at 1.53 Å
P ×1 at 0.0951 0.2288 0.4575; neighbours 4 O at 1.52–1.55 Å
P ×1 at 0.9043 0.7713 0.5433; neighbours 4 O at 1.53–1.55 Å
P ×1 at 0.4066 0.2718 0.0403; neighbours 4 O at 1.53 Å
H ×1 at 0.0436 0.3207 0.9776; neighbours 1 O at 0.98 Å
H ×1 at 0.5383 0.8179 0.4721; neighbours 1 O at 0.98 Å
H ×1 at 0.4597 0.1798 0.5230; neighbours 1 O at 0.98 Å
H ×1 at 0.9584 0.6808 0.0267; neighbours 1 O at 0.98 Å
O ×1 at 0.0553 0.8315 0.7160; neighbours 1 P at 1.55 Å, 1 V at 2.01 Å, 2 Li at 2.03–2.13 Å
O ×1 at 0.0064 0.6810 0.3482; neighbours 1 P at 1.53 Å, 1 Fe at 2.00 Å, 1 Li at 2.06 Å
O ×1 at 0.4419 0.6678 0.7885; neighbours 1 P at 1.54 Å, 2 Li at 2.00–2.11 Å, 1 Fe at 2.04 Å
O ×1 at 0.7240 0.9056 0.9726; neighbours 1 P at 1.53 Å, 1 V at 1.98 Å, 1 Li at 2.08 Å
O ×1 at 0.0783 0.7591 0.0368; neighbours 1 H at 0.98 Å, 1 Li at 1.97 Å, 1 V at 2.00 Å, 1 Fe at 2.03 Å
O ×1 at 0.2260 0.4062 0.4719; neighbours 1 P at 1.53 Å, 1 Fe at 1.96 Å, 1 Li at 2.11 Å
O ×1 at 0.4176 0.7429 0.4663; neighbours 1 H at 0.98 Å, 1 Li at 1.96 Å, 2 Fe at 2.01 Å
O ×1 at 0.7187 0.5469 0.9308; neighbours 1 P at 1.53 Å, 1 V at 2.00 Å
O ×1 at 0.5080 0.1846 0.8437; neighbours 1 P at 1.54 Å, 1 V at 1.97 Å, 1 Li at 2.09 Å
O ×1 at 0.7826 0.9535 0.5701; neighbours 1 P at 1.53 Å, 1 V at 2.00 Å
O ×1 at 0.2175 0.0480 0.4315; neighbours 1 P at 1.52 Å, 1 Fe at 2.01 Å
O ×1 at 0.4936 0.8167 0.1554; neighbours 1 P at 1.53 Å, 1 Fe at 1.99 Å, 1 Li at 2.07 Å
O ×1 at 0.2810 0.4517 0.0671; neighbours 1 P at 1.53 Å, 1 Fe at 2.01 Å
O ×1 at 0.5803 0.2559 0.5310; neighbours 1 H at 0.98 Å, 1 Li at 1.96 Å, 1 Fe at 2.00 Å, 1 V at 2.03 Å
O ×1 at 0.7718 0.5957 0.5305; neighbours 1 P at 1.53 Å, 1 Fe at 1.96 Å, 1 Li at 2.12 Å
O ×1 at 0.9237 0.2414 0.9654; neighbours 1 H at 0.98 Å, 1 Li at 1.97 Å, 2 V at 1.99–2.04 Å
O ×1 at 0.2782 0.0932 0.0255; neighbours 1 P at 1.53 Å, 1 V at 1.99 Å, 1 Li at 2.06 Å
O ×1 at 0.5583 0.3330 0.2111; neighbours 1 P at 1.54 Å, 2 Li at 2.00–2.12 Å, 1 Fe at 2.04 Å
O ×1 at 0.9920 0.3178 0.6528; neighbours 1 P at 1.54 Å, 1 V at 1.98 Å, 1 Li at 2.08 Å
O ×1 at 0.9446 0.1683 0.2846; neighbours 1 P at 1.55 Å, 1 V at 2.01 Å, 2 Li at 2.04–2.13 Å
Volume 172.5 Å³ per formula unit, formation energy -41.26 eV per formula unit

InMo6Se8
Space group R-3 (No. 148), 45 atoms in the conventional cell
Cell: a = 9.429 Å, c = 11.909 Å
In ×3 at 0.6667 0.3333 0.3333; neighbours 8 Se at 2.86–3.13 Å
Mo ×18 at 0.1619 0.5113 0.0718; neighbours 5 Se at 2.50–2.70 Å, 4 Mo at 2.68–2.74 Å
Se ×18 at 0.0366 0.7049 0.0840; neighbours 4 Mo at 2.56–2.70 Å, 1 In at 3.13 Å
Se ×6 at 0.3333 0.6667 0.9068; neighbours 3 Mo at 2.50 Å, 1 In at 2.86 Å
Volume 305.7 Å³ per formula unit, formation energy -8.47 eV per formula unit

Th3Os4Sn13
Space group Pm-3n (No. 223), 40 atoms in the conventional cell
Cell: a = 9.674 Å
Th ×6 at 0.2500 0.0000 0.5000; neighbours 12 Sn at 3.40 Å, 4 Os at 3.42 Å, 2 Th at 4.84 Å
Sn ×2 at 0.0000 0.0000 0.0000; neighbours 12 Sn at 3.30 Å
Sn ×24 at 0.0000 0.1522 0.3057; neighbours 2 Os at 2.65 Å, 4 Sn at 2.94–3.30 Å, 3 Th at 3.40 Å
Os ×8 at 0.2500 0.2500 0.2500; neighbours 6 Sn at 2.65 Å, 3 Th at 3.42 Å
Volume 452.7 Å³ per formula unit, formation energy -7.06 eV per formula unit

MgHfCo2
Space group Fm-3m (No. 225), 16 atoms in the conventional cell
Cell: a = 6.133 Å
Hf ×4 at 0.5000 0.5000 0.5000; neighbours 8 Co at 2.66 Å, 6 Mg at 3.07 Å, 12 Hf at 4.34 Å
Mg ×4 at 0.5000 0.0000 0.5000; neighbours 8 Co at 2.66 Å, 6 Hf at 3.07 Å
Co ×8 at 0.2500 0.7500 0.7500; neighbours 4 Mg at 2.66 Å, 4 Hf at 2.66 Å, 6 Co at 3.07 Å
Volume 57.7 Å³ per formula unit, formation energy -0.96 eV per formula unit

Cu31PdN8
Space group Pmmm (No. 47), 40 atoms in the conventional cell
Cell: a = 3.888 Å, b = 7.628 Å, c = 15.255 Å
Cu ×4 at 0.5000 0.2480 0.6244; neighbours 1 Pd at 2.68 Å, 11 Cu at 2.70–2.73 Å
Cu ×4 at 0.5000 0.2510 0.1250; neighbours 12 Cu at 2.68–2.73 Å
Cu ×2 at 0.0000 0.5000 0.6248; neighbours 2 N at 1.90 Å, 12 Cu at 2.69–2.73 Å
Cu ×2 at 0.0000 0.5000 0.1252; neighbours 2 N at 1.91 Å, 10 Cu at 2.69–2.73 Å
Cu ×4 at 0.0000 0.7499 0.7501; neighbours 2 N at 1.91 Å, 12 Cu at 2.69–2.73 Å
Cu ×2 at 0.0000 0.0000 0.6259; neighbours 2 N at 1.91 Å, 8 Cu at 2.69–2.71 Å
Cu ×2 at 0.0000 0.0000 0.1245; neighbours 2 N at 1.90 Å, 12 Cu at 2.69–2.73 Å
Cu ×2 at 0.0000 0.7494 0.5000; neighbours 2 N at 1.90 Å, 10 Cu at 2.69–2.72 Å
Cu ×2 at 0.0000 0.7498 0.0000; neighbours 2 N at 1.91 Å, 12 Cu at 2.69–2.72 Å
Cu ×2 at 0.5000 0.5000 0.7490; neighbours 2 N at 1.94 Å, 10 Cu at 2.70–2.72 Å
Cu ×1 at 0.5000 0.5000 0.5000; neighbours 2 N at 1.94 Å, 12 Cu at 2.70–2.72 Å
Cu ×1 at 0.5000 0.5000 0.0000; neighbours 2 N at 1.94 Å, 12 Cu at 2.69–2.73 Å
Cu ×2 at 0.5000 0.0000 0.7521; neighbours 2 N at 1.94 Å, 10 Cu at 2.68–2.72 Å
Cu ×1 at 0.5000 0.0000 0.0000; neighbours 2 N at 1.94 Å, 12 Cu at 2.70–2.72 Å
Pd ×1 at 0.5000 0.0000 0.5000; neighbours 2 N at 1.94 Å, 4 Cu at 2.68 Å
N ×1 at 0.0000 0.0000 0.5000; neighbours 4 Cu at 1.91 Å, 2 Pd at 1.94 Å
N ×1 at 0.0000 0.0000 0.0000; neighbours 6 Cu at 1.90–1.94 Å
N ×1 at 0.0000 0.5000 0.5000; neighbours 6 Cu at 1.90–1.94 Å
N ×1 at 0.0000 0.5000 0.0000; neighbours 6 Cu at 1.91–1.94 Å
N ×2 at 0.0000 0.0000 0.7508; neighbours 6 Cu at 1.90–1.94 Å
N ×2 at 0.0000 0.5000 0.7496; neighbours 6 Cu at 1.90–1.94 Å
Volume 452.5 Å³ per formula unit, formation energy 10.56 eV per formula unit

Sr2InOsO6
Space group P2_1/c (No. 14), 20 atoms in the conventional cell
Cell: a = 5.667 Å, b = 5.683 Å, c = 9.806 Å, β = 125.17 °
Sr ×4 at 0.7562 0.0315 0.7502; neighbours 12 O at 2.49–3.36 Å
In ×2 at 0.5000 0.5000 0.5000; neighbours 6 O at 2.13 Å
Os ×2 at 0.0000 0.0000 0.5000; neighbours 6 O at 1.96 Å
O ×4 at 0.6922 0.4861 0.7608; neighbours 1 Os at 1.96 Å, 1 In at 2.13 Å, 4 Sr at 2.49–3.20 Å
O ×4 at 0.2389 0.2046 0.4646; neighbours 1 Os at 1.96 Å, 1 In at 2.13 Å, 4 Sr at 2.51–3.34 Å
O ×4 at 0.1660 0.7248 0.4634; neighbours 1 Os at 1.96 Å, 1 In at 2.14 Å, 4 Sr at 2.51–3.36 Å
Volume 129.1 Å³ per formula unit, formation energy -22.48 eV per formula unit

RbK2Sb
Space group Fm-3m (No. 225), 16 atoms in the conventional cell
Cell: a = 8.433 Å
K ×8 at 0.2500 0.2500 0.2500; neighbours 4 Sb at 3.65 Å, 4 Rb at 3.65 Å, 6 K at 4.22 Å
Rb ×4 at 0.5000 0.5000 0.5000; neighbours 8 K at 3.65 Å, 6 Sb at 4.22 Å
Sb ×4 at 0.0000 0.0000 0.0000; neighbours 8 K at 3.65 Å, 6 Rb at 4.22 Å
Volume 149.9 Å³ per formula unit, formation energy -1.99 eV per formula unit

Rb2Be3Co2F12
Space group P2_13 (No. 198), 76 atoms in the conventional cell
Cell: a = 9.989 Å
Rb ×4 at 0.5441 0.5441 0.5441; neighbours 12 F at 2.88–3.55 Å
Rb ×4 at 0.3135 0.3135 0.3135; neighbours 15 F at 2.91–3.41 Å
Be ×12 at 0.5203 0.7114 0.8762; neighbours 4 F at 1.53–1.55 Å
Co ×4 at 0.8343 0.8343 0.8343; neighbours 6 F at 2.01–2.04 Å
Co ×4 at 0.0990 0.0990 0.0990; neighbours 6 F at 2.02 Å
F ×12 at 0.5057 0.5657 0.8289; neighbours 1 Be at 1.54 Å, 1 Co at 2.02 Å, 2 Rb at 2.88–3.41 Å
F ×12 at 0.7635 0.9942 0.9390; neighbours 1 Be at 1.55 Å, 1 Co at 2.04 Å, 3 Rb at 3.12–3.21 Å
F ×12 at 0.5437 0.3045 0.7300; neighbours 1 Be at 1.55 Å, 1 Co at 2.04 Å, 3 Rb at 2.97–3.55 Å
F ×12 at 0.6665 0.7468 0.9037; neighbours 1 Be at 1.53 Å, 1 Co at 2.01 Å, 1 Rb at 2.91 Å
Volume 249.2 Å³ per formula unit, formation energy -59.25 eV per formula unit

Crystal structures (±0.05 eV per atom)

RbK2BiI6
Space group Fm-3m (No. 225), 40 atoms in the conventional cell
Cell: a = 12.743 Å
K ×8 at 0.7500 0.7500 0.2500
Rb ×4 at 0.5000 0.0000 0.5000; neighbours 6 I at 3.35 Å
Bi ×4 at 0.5000 0.0000 0.0000; neighbours 6 I at 3.03 Å
I ×24 at 0.2374 0.0000 0.5000; neighbours 1 Bi at 3.03 Å, 1 Rb at 3.35 Å
Volume 517.3 Å³ per formula unit, formation energy -10.21 eV per formula unit
Same arrangement of atoms: Na2AgTmCl6

InAs
Space group P6_3mc (No. 186), 4 atoms in the conventional cell
Cell: a = 4.268 Å, c = 7.011 Å
In ×2 at 0.6667 0.3333 0.5006; neighbours 4 As at 2.62 Å
As ×2 at 0.6667 0.3333 0.8749; neighbours 4 In at 2.62 Å
Volume 55.3 Å³ per formula unit, formation energy -0.66 eV per formula unit
Same arrangement of atoms: AgI, MnO, TlN, BeO

ScRuGe
Space group P-62m (No. 189), 9 atoms in the conventional cell
Cell: a = 6.931 Å, c = 3.450 Å
Sc ×3 at 0.4007 0.4007 0.5000; neighbours 5 Ge at 2.73–2.78 Å, 6 Ru at 2.96–2.98 Å, 6 Sc at 3.45–3.66 Å
Ge ×2 at 0.6667 0.3333 0.0000; neighbours 3 Ru at 2.63 Å, 6 Sc at 2.73 Å
Ge ×1 at 0.0000 0.0000 0.5000; neighbours 6 Ru at 2.46 Å, 3 Sc at 2.78 Å
Ru ×3 at 0.0000 0.2530 0.0000; neighbours 4 Ge at 2.46–2.63 Å, 6 Sc at 2.96–2.98 Å, 4 Ru at 3.04–3.45 Å
Volume 47.9 Å³ per formula unit, formation energy -2.51 eV per formula unit
Same arrangement of atoms: HfReSi, ZrReSi

Mg6CrBiO8
Space group Cm (No. 8), 32 atoms in the conventional cell
Cell: a = 5.781 Å, b = 5.758 Å, c = 11.292 Å, β = 94.34 °
Mg ×2 at 0.0078 0.0000 0.4818; neighbours 6 O at 2.04–2.27 Å
Mg ×2 at 0.5060 0.0000 0.4778; neighbours 6 O at 2.00–2.25 Å
Mg ×4 at 0.2846 0.2511 0.6673; neighbours 5 O at 2.04–2.09 Å
Mg ×4 at 0.7278 0.7522 0.2858; neighbours 6 O at 2.04–2.21 Å
Cr ×2 at 0.9607 0.0000 0.0973; neighbours 5 O at 2.00–2.08 Å, 1 Bi at 2.69 Å
Bi ×2 at 0.5681 0.0000 0.9534; neighbours 2 O at 2.19 Å, 1 Cr at 2.69 Å
O ×2 at 0.0358 0.0000 0.6716; neighbours 5 Mg at 2.04–2.14 Å
O ×2 at 0.9799 0.0000 0.2805; neighbours 5 Mg at 2.04–2.27 Å, 1 Cr at 2.06 Å
O ×2 at 0.5357 0.0000 0.6778; neighbours 5 Mg at 2.04–2.25 Å
O ×2 at 0.4784 0.0000 0.3004; neighbours 5 Mg at 2.00–2.05 Å
O ×4 at 0.6919 0.7584 0.0947; neighbours 2 Cr at 2.00–2.08 Å, 1 Mg at 2.15 Å, 1 Bi at 2.19 Å
O ×4 at 0.2572 0.2510 0.4820; neighbours 6 Mg at 2.04–2.21 Å
Volume 187.4 Å³ per formula unit, formation energy -40.40 eV per formula unit

Sc2RhTl
Space group Fm-3m (No. 225), 16 atoms in the conventional cell
Cell: a = 6.761 Å
Sc ×8 at 0.7500 0.7500 0.7500; neighbours 4 Tl at 2.93 Å, 4 Rh at 2.93 Å, 6 Sc at 3.38 Å
Tl ×4 at 0.5000 0.0000 0.0000; neighbours 8 Sc at 2.93 Å, 6 Rh at 3.38 Å
Rh ×4 at 0.5000 0.5000 0.0000; neighbours 8 Sc at 2.93 Å, 6 Tl at 3.38 Å
Volume 77.3 Å³ per formula unit, formation energy -2.33 eV per formula unit
Same arrangement of atoms: HfAu2In, Yb2PtAg, KNa2Bi, MnTc2As

Tl4Pd3Cl10
Space group I-42d (No. 122), 136 atoms in the conventional cell
Cell: a = 15.781 Å, c = 13.961 Å
Tl ×8 at 0.7500 0.7566 0.8750; neighbours 7 Cl at 3.13–3.49 Å
Tl ×8 at 0.5000 0.0000 0.8851; neighbours 8 Cl at 3.12–3.45 Å
Tl ×16 at 0.7450 0.5462 0.1469; neighbours 8 Cl at 3.17–3.47 Å
Pd ×8 at 0.3993 0.2500 0.6250; neighbours 6 Cl at 2.30–2.98 Å
Pd ×16 at 0.9873 0.1104 0.6128; neighbours 4 Cl at 2.27–2.33 Å
Cl ×8 at 0.7500 0.2538 0.3750; neighbours 1 Pd at 2.30 Å, 4 Tl at 3.23–3.49 Å
Cl ×16 at 0.4175 0.1360 0.0172; neighbours 1 Pd at 2.29 Å, 2 Tl at 3.12–3.17 Å
Cl ×8 at 0.9551 0.2500 0.1250; neighbours 1 Pd at 2.30 Å, 3 Tl at 3.13–3.19 Å
Cl ×16 at 0.8810 0.0959 0.4994; neighbours 2 Pd at 2.32 Å, 1 Tl at 3.32 Å
Cl ×16 at 0.6487 0.1011 0.7557; neighbours 1 Pd at 2.31 Å, 5 Tl at 3.22–3.45 Å
Cl ×16 at 0.8829 0.1135 0.7243; neighbours 2 Pd at 2.27–2.98 Å, 4 Tl at 3.24–3.47 Å
Volume 434.6 Å³ per formula unit, formation energy -14.53 eV per formula unit

Zn3N
Space group I4mm (No. 107), 8 atoms in the conventional cell
Cell: a = 3.653 Å, c = 9.576 Å
Zn ×4 at 0.0000 0.5000 0.9742; neighbours 2 N at 2.06 Å
Zn ×2 at 0.0000 0.0000 0.1764; neighbours 1 N at 1.91 Å
N ×2 at 0.5000 0.5000 0.8756; neighbours 5 Zn at 1.91–2.06 Å
Volume 63.9 Å³ per formula unit, formation energy 0.90 eV per formula unit

Ti3Zn22
Space group P4_2/mbc (No. 135), 100 atoms in the conventional cell
Cell: a = 11.466 Å, c = 11.364 Å
Ti ×8 at 0.0889 0.3451 0.0000; neighbours 15 Zn at 2.78–3.24 Å
Ti ×4 at 0.0000 0.0000 0.2500; neighbours 16 Zn at 2.85–3.09 Å
Zn ×16 at 0.2350 0.0450 0.3177; neighbours 9 Zn at 2.51–2.94 Å, 2 Ti at 2.85–2.87 Å
Zn ×8 at 0.3193 0.2399 0.0000; neighbours 9 Zn at 2.55–2.80 Å, 2 Ti at 2.90–3.24 Å
Zn ×16 at 0.3974 0.0591 0.1182; neighbours 9 Zn at 2.55–3.04 Å, 2 Ti at 2.80 Å
Zn ×16 at 0.1690 0.1710 0.1497; neighbours 8 Zn at 2.51–2.94 Å, 2 Ti at 2.78–2.98 Å
Zn ×8 at 0.6203 0.1203 0.2500; neighbours 10 Zn at 2.55–3.04 Å, 2 Ti at 2.89 Å
Zn ×8 at 0.0076 0.1051 0.0000; neighbours 8 Zn at 2.42–2.80 Å, 3 Ti at 2.91–3.09 Å
Zn ×16 at 0.0644 0.2002 0.3835; neighbours 9 Zn at 2.61–2.93 Å, 2 Ti at 2.85–2.95 Å
Volume 373.5 Å³ per formula unit, formation energy -2.84 eV per formula unit